## Mixtures of solids and their lowest-energy products at 0 K (calculated, from a machine-learned potential)

SnO2 + Rh: no products of lower energy found
3 AsCl5 + 3 V → As + 2 AsCl3 + 3 VCl3   -14.47 ± 0.4 eV

## Median bond lengths in relaxed crystals

Sn–O: neighbours 2; average length, median 2.12 Å; average length, middle 80% 2.07–2.25 Å; crystals 20; example CaSn5O7. Sn–O: neighbours 3; average length, median 2.14 Å; average length, middle 80% 2.05–2.21 Å; crystals 172; example AlSn2O4. Sn–O: neighbours 4; average length, median 2.23 Å; average length, middle 80% 1.96–2.32 Å; crystals 126; example BaAlSn4O7. Sn–O: neighbours 5; average length, median 2.06 Å; average length, middle 80% 2.01–2.36 Å; crystals 83; example YSnO3. Sn–O: neighbours 6; average length, median 2.05 Å; average length, middle 80% 2.01–2.09 Å; crystals 1436; example CuLa2SnO6. Sn–O: neighbours 7; average length, median 2.13 Å; average length, middle 80% 2.09–2.21 Å; crystals 7; example K3SnC7O16. Sn–O: neighbours 8; average length, median 2.20 Å; average length, middle 80% 2.17–2.61 Å; crystals 13; example SnSiO4. Sn–O: neighbours 12; average length, median 2.80 Å; average length, middle 80% 2.78–2.90 Å; crystals 62; example SrSnVWO6.